Relaxed crystal structures (computed, ±1.2 kcal/mol per atom)

Sc11Os4
Space group Fm-3m (No. 225), 120 atoms in the conventional cell
Cell: a = 13.318 Å
Sc ×32 at 0.8435 0.8435 0.8435
Sc ×24 at 0.5000 0.6997 0.0000
Sc ×32 at 0.3829 0.8829 0.8829
Os ×24 at 0.2500 0.7500 0.0000
Os ×4 at 0.0000 0.5000 0.0000
Os ×4 at 0.0000 0.5000 0.5000
Volume 295.3 Å³ per formula unit, formation energy -105 kcal/mol

---

Sc44Os7
Space group F-43m (No. 216), 408 atoms in the conventional cell
Cell: a = 20.722 Å
Sc ×48 at 0.8566 0.1434 0.4613
Sc ×16 at 0.9135 0.5865 0.5865
Sc ×48 at 0.0530 0.7361 0.9470
Sc ×24 at 0.0000 0.8920 0.5000
Sc ×16 at 0.9422 0.4422 0.5578
Sc ×48 at 0.9090 0.4090 0.2715
Sc ×48 at 0.8395 0.9651 0.1605
Sc ×16 at 0.1914 0.6914 0.6914
Sc ×48 at 0.1927 0.6927 0.9134
Sc ×24 at 0.9392 0.7500 0.7500
Sc ×16 at 0.1935 0.6935 0.3065
Os ×24 at 0.0000 0.5000 0.3408
Os ×16 at 0.8307 0.1693 0.3307
Os ×16 at 0.0988 0.5988 0.9012
Volume 1112.3 Å³ per formula unit, formation energy -181 kcal/mol